Cs2MSbCl6 (Fm-3m), M = Li, Na and K (calculated, from a machine-learned potential, ±0.03 eV/atom)

- Cs2LiSbCl6: a 10.363 Å, volume per formula unit 278.2 Å³, M–Cl distance 2.55 Å, formation energy from the elements -1.797 eV/atom
- Cs2NaSbCl6: a 10.642 Å, volume per formula unit 301.3 Å³, M–Cl distance 2.70 Å, formation energy from the elements -1.799 eV/atom
- Cs2KSbCl6: a 11.062 Å, volume per formula unit 338.4 Å³, M–Cl distance 2.91 Å, formation energy from the elements -1.795 eV/atom

Cs2TScBr6 (Fm-3m), T = Na, K and Rb (±3 kJ/mol per atom)

| compound | a (Å) | T–Br distance (Å) | formation energy (kJ/mol) |
| --- | --- | --- | --- |
| Cs2NaScBr6 | 10.952 | 2.85 | -1983 |
| Cs2KScBr6 | 11.346 | 3.05 | -1991 |
| Cs2RbScBr6 | 11.558 | 3.16 | -1974 |